Relaxed crystal structures (computed, ±0.03 eV/atom)

LiFe2P5O15
Space group Cc (No. 9), 92 atoms in the conventional cell
Cell: a = 7.886 Å, b = 12.148 Å, c = 12.365 Å, β = 101.78 °
Li ×4 at 0.4493 0.6106 0.2390; neighbours 4 O at 1.86–2.05 Å
Fe ×4 at 0.5602 0.2080 0.2032; neighbours 4 O at 1.93–2.07 Å
Fe ×4 at 0.2514 0.9716 0.3889; neighbours 4 O at 1.94–2.10 Å
P ×4 at 0.6765 0.7013 0.4778; neighbours 4 O at 1.48–1.60 Å
P ×4 at 0.6397 0.0510 0.4401; neighbours 4 O at 1.48–1.58 Å
P ×4 at 0.7404 0.8721 0.1675; neighbours 4 O at 1.47–1.60 Å
P ×4 at 0.4262 0.3799 0.4804; neighbours 4 O at 1.46–1.60 Å
P ×4 at 0.3677 0.8621 0.1931; neighbours 4 O at 1.49–1.59 Å
O ×4 at 0.8236 0.9788 0.1973; neighbours 1 P at 1.47 Å, 1 Li at 1.90 Å
O ×4 at 0.6074 0.1140 0.3356; neighbours 1 P at 1.48 Å, 1 Fe at 1.97 Å
O ×4 at 0.8212 0.9924 0.4555; neighbours 2 P at 1.57–1.60 Å
O ×4 at 0.6696 0.8616 0.0374; neighbours 2 P at 1.58 Å
O ×4 at 0.3321 0.2670 0.2019; neighbours 1 P at 1.49 Å, 1 Fe at 1.93 Å
O ×4 at 0.5526 0.2505 0.0403; neighbours 1 P at 1.48 Å, 1 Fe at 2.07 Å
O ×4 at 0.4873 0.6410 0.0982; neighbours 1 P at 1.46 Å, 1 Li at 1.86 Å
O ×4 at 0.5025 0.9714 0.4564; neighbours 1 P at 1.50 Å, 1 Fe at 1.99 Å
O ×4 at 0.5687 0.8686 0.2177; neighbours 2 P at 1.55–1.60 Å
O ×4 at 0.5567 0.3811 0.4081; neighbours 1 P at 1.49 Å, 1 Fe at 1.94 Å
O ×4 at 0.7817 0.7918 0.4277; neighbours 2 P at 1.58–1.60 Å
O ×4 at 0.3138 0.7550 0.2365; neighbours 1 P at 1.50 Å, 1 Fe at 2.04 Å, 1 Li at 2.05 Å
O ×4 at 0.3217 0.8647 0.0619; neighbours 2 P at 1.59 Å
O ×4 at 0.2917 0.9623 0.2335; neighbours 1 P at 1.49 Å, 1 Fe at 2.01 Å
O ×4 at 0.6158 0.6211 0.3861; neighbours 1 P at 1.50 Å, 1 Li at 2.02 Å, 1 Fe at 2.10 Å
Volume 289.9 Å³ per formula unit, formation energy -2.290 eV/atom

LiFeP4O12
Space group C2/c (No. 15), 72 atoms in the conventional cell
Cell: a = 7.888 Å, b = 11.196 Å, c = 9.414 Å, β = 93.10 °
Li ×4 at 0.5000 0.3268 0.7500; neighbours 4 O at 1.84–2.20 Å
Fe ×4 at 0.5000 0.3844 0.2500; neighbours 6 O at 1.95–2.07 Å
P ×8 at 0.5600 0.1738 0.0377; neighbours 4 O at 1.46–1.61 Å
P ×8 at 0.7610 0.9586 0.9687; neighbours 4 O at 1.49–1.58 Å
O ×8 at 0.8292 0.1179 0.5875; neighbours 1 P at 1.49 Å, 1 Fe at 1.98 Å
O ×8 at 0.4896 0.7827 0.1041; neighbours 1 P at 1.46 Å, 1 Li at 1.84 Å
O ×8 at 0.8741 0.9787 0.8476; neighbours 1 P at 1.50 Å, 1 Fe at 2.07 Å, 1 Li at 2.20 Å
O ×8 at 0.6191 0.7421 0.6535; neighbours 1 P at 1.50 Å, 1 Fe at 1.95 Å
O ×8 at 0.5877 0.9082 0.9018; neighbours 2 P at 1.58–1.61 Å
O ×8 at 0.2863 0.0812 0.4623; neighbours 2 P at 1.57–1.59 Å
Volume 207.5 Å³ per formula unit, formation energy -2.373 eV/atom

Li3Fe2P3O12
Space group Ia-3d (No. 230), 160 atoms in the conventional cell
Cell: a = 11.578 Å
Li ×24 at 0.8750 0.5000 0.2500; neighbours 8 O at 2.28–2.40 Å
Fe ×16 at 0.7500 0.2500 0.2500; neighbours 6 O at 1.98 Å
P ×24 at 0.7500 0.3750 0.5000; neighbours 4 O at 1.54 Å
O ×96 at 0.7080 0.5914 0.2996; neighbours 1 P at 1.54 Å, 1 Fe at 1.98 Å, 2 Li at 2.28–2.40 Å
Volume 194.0 Å³ per formula unit, formation energy -2.387 eV/atom
Same arrangement of atoms: Ca3Sc2Ge3O12, Na3Mn2Ge3O12, Dy3Sc2Al3O12, Y3Sc2Al3O12

LiFeP2O7
Space group P2_1/c (No. 14), 44 atoms in the conventional cell
Cell: a = 7.118 Å, b = 7.853 Å, c = 9.502 Å, β = 110.88 °
Li ×4 at 0.8546 0.5354 0.3150; neighbours 3 O at 1.99–2.14 Å
Fe ×4 at 0.7563 0.0070 0.2502; neighbours 6 O at 1.89–2.08 Å
P ×4 at 0.5835 0.2604 0.4566; neighbours 4 O at 1.50–1.60 Å
P ×4 at 0.8320 0.7156 0.0455; neighbours 4 O at 1.51–1.59 Å
O ×4 at 0.3100 0.6304 0.1028; neighbours 1 P at 1.50 Å, 1 Fe at 1.89 Å
O ×4 at 0.5224 0.4186 0.3584; neighbours 1 P at 1.52 Å, 1 Fe at 2.01 Å
O ×4 at 0.6192 0.6663 0.0530; neighbours 2 P at 1.59 Å
O ×4 at 0.8211 0.7892 0.3831; neighbours 1 P at 1.52 Å, 1 Fe at 2.08 Å, 1 Li at 2.14 Å
O ×4 at 0.7019 0.2053 0.1200; neighbours 1 P at 1.50 Å, 1 Fe at 1.94 Å
O ×4 at 0.9595 0.5822 0.1508; neighbours 1 P at 1.51 Å, 1 Li at 1.99 Å, 1 Fe at 1.99 Å
O ×4 at 0.1183 0.3968 0.3948; neighbours 1 P at 1.53 Å, 1 Li at 2.07 Å, 1 Fe at 2.08 Å
Volume 124.1 Å³ per formula unit, formation energy -2.383 eV/atom

---

Relaxed crystal structures (±0.7 kcal/mol per atom)

LiFePO4
Space group Fdd2 (No. 43), 56 atoms in the conventional cell
Cell: a = 5.586 Å, b = 11.145 Å, c = 9.164 Å
Li ×8 at 0.5000 0.5000 0.4356; neighbours 6 O at 2.07–2.30 Å
Fe ×8 at 0.5000 0.5000 0.8075; neighbours 6 O at 2.03–2.31 Å
P ×8 at 0.5000 0.5000 0.1295; neighbours 4 O at 1.53 Å
O ×16 at 0.8536 0.4219 0.5228; neighbours 1 P at 1.54 Å, 2 Fe at 2.03–2.31 Å, 1 Li at 2.30 Å
O ×16 at 0.6671 0.4277 0.2286; neighbours 1 P at 1.53 Å, 2 Li at 2.07–2.26 Å, 1 Fe at 2.15 Å
Volume 71.3 Å³ per formula unit, formation energy -375 kcal/mol

LiFe5P8O28
Space group P1 (No. 1), 84 atoms in the conventional cell
Cell: a = 9.337 Å, b = 10.567 Å, c = 12.381 Å, α = 80.59 °, β = 72.09 °, γ = 66.05 °
Li: neighbours 3 to 5 O at 1.99–2.39 Å
Fe: neighbours 5 to 6 O at 1.86–2.58 Å
P: neighbours 4 O at 1.48–1.60 Å
O: neighbours 1 to 2 P at 1.48–1.60 Å, 0 to 2 Fe at 1.86–2.58 Å, 0 to 1 Li at 1.99–2.39 Å
Volume 530.6 Å³ per formula unit, formation energy -2194 kcal/mol

Li7Fe4P6O24
Space group P1 (No. 1), 41 atoms in the conventional cell
Cell: a = 8.277 Å, b = 8.282 Å, c = 8.874 Å, α = 62.62 °, β = 89.96 °, γ = 60.14 °
Li ×1 at 0.1569 0.9275 0.3537; neighbours 4 O at 1.91–2.02 Å
Li ×1 at 0.6514 0.5768 0.8590; neighbours 4 O at 1.93–2.41 Å
Li ×1 at 0.3421 0.4507 0.5569; neighbours 4 O at 1.95–2.28 Å
Li ×1 at 0.2426 0.3159 0.8624; neighbours 3 O at 1.88–2.03 Å
Li ×1 at 0.7640 0.5691 0.3577; neighbours 4 O at 1.90–2.09 Å
Li ×1 at 0.3581 0.4076 0.1482; neighbours 4 O at 1.94–2.22 Å
Li ×1 at 0.8296 0.0838 0.6403; neighbours 4 O at 1.92–2.00 Å
Fe ×1 at 0.3543 0.7939 0.0645; neighbours 6 O at 1.93–2.05 Å
Fe ×1 at 0.8483 0.7959 0.5510; neighbours 6 O at 2.04–2.20 Å
Fe ×1 at 0.1529 0.2002 0.4589; neighbours 6 O at 1.97–2.09 Å
Fe ×1 at 0.6490 0.1986 0.9423; neighbours 6 O at 1.88–2.18 Å
P ×1 at 0.9515 0.2898 0.7518; neighbours 4 O at 1.51–1.55 Å
P ×1 at 0.7520 0.2908 0.2586; neighbours 4 O at 1.53 Å
P ×1 at 0.4546 0.0042 0.2529; neighbours 4 O at 1.52–1.55 Å
P ×1 at 0.5330 0.0034 0.7544; neighbours 4 O at 1.51–1.55 Å
P ×1 at 0.2464 0.7109 0.7449; neighbours 4 O at 1.52–1.55 Å
P ×1 at 0.0409 0.7058 0.2502; neighbours 4 O at 1.51–1.54 Å
O ×1 at 0.7508 0.3651 0.7834; neighbours 1 P at 1.53 Å, 1 Li at 1.96 Å, 1 Fe at 1.99 Å
O ×1 at 0.3504 0.9032 0.2296; neighbours 1 P at 1.54 Å, 1 Li at 1.92 Å, 1 Fe at 2.04 Å
O ×1 at 0.6909 0.3110 0.0849; neighbours 1 P at 1.53 Å, 1 Fe at 2.00 Å, 1 Li at 2.05 Å
O ×1 at 0.9927 0.4631 0.7130; neighbours 1 P at 1.53 Å, 1 Li at 1.88 Å, 1 Fe at 2.04 Å
O ×1 at 0.2668 0.8771 0.5855; neighbours 1 P at 1.54 Å, 1 Fe at 2.01 Å, 1 Li at 2.02 Å
O ×1 at 0.6606 0.8209 0.3749; neighbours 1 P at 1.52 Å, 1 Li at 1.90 Å, 1 Fe at 2.07 Å
O ×1 at 0.9651 0.2192 0.2948; neighbours 1 P at 1.53 Å, 1 Li at 1.91 Å, 1 Fe at 2.03 Å
O ×1 at 0.6203 0.5174 0.2361; neighbours 1 P at 1.54 Å, 1 Li at 1.92 Å, 1 Fe at 2.05 Å
O ×1 at 0.8753 0.9132 0.0876; neighbours 1 P at 1.51 Å, 1 Fe at 1.88 Å
O ×1 at 0.4546 0.1631 0.0691; neighbours 1 P at 1.55 Å, 2 Li at 1.92–2.22 Å, 1 Fe at 2.03 Å
O ×1 at 0.0644 0.7403 0.4037; neighbours 1 P at 1.54 Å, 2 Li at 1.93–2.10 Å, 1 Fe at 2.20 Å
O ×1 at 0.3349 0.1605 0.3157; neighbours 1 P at 1.53 Å, 1 Fe at 1.97 Å, 1 Li at 2.01 Å
O ×1 at 0.6553 0.8319 0.7093; neighbours 1 P at 1.51 Å, 1 Li at 1.93 Å, 1 Fe at 2.13 Å
O ×1 at 0.9419 0.2616 0.5913; neighbours 1 P at 1.55 Å, 2 Li at 2.00–2.09 Å, 1 Fe at 2.09 Å
O ×1 at 0.5069 0.8956 0.9362; neighbours 1 P at 1.52 Å, 1 Fe at 1.94 Å
O ×1 at 0.1114 0.0751 0.9141; neighbours 1 P at 1.51 Å, 1 Fe at 1.93 Å
O ×1 at 0.3641 0.4877 0.7560; neighbours 1 P at 1.55 Å, 2 Li at 1.95–2.03 Å, 1 Fe at 2.18 Å
O ×1 at 0.0349 0.7847 0.7257; neighbours 1 P at 1.52 Å, 1 Li at 1.92 Å, 1 Fe at 2.13 Å
O ×1 at 0.3291 0.1925 0.6161; neighbours 1 P at 1.55 Å, 1 Fe at 1.98 Å, 1 Li at 2.01 Å
O ×1 at 0.7249 0.1289 0.4129; neighbours 1 P at 1.53 Å, 1 Li at 1.99 Å, 1 Fe at 2.06 Å
O ×1 at 0.0052 0.5244 0.3093; neighbours 1 P at 1.53 Å, 1 Li at 1.93 Å, 1 Fe at 1.98 Å
O ×1 at 0.3414 0.6720 0.9168; neighbours 1 P at 1.53 Å, 1 Fe at 2.02 Å, 2 Li at 2.14–2.41 Å
O ×1 at 0.6252 0.1267 0.7549; neighbours 1 P at 1.55 Å, 2 Li at 1.94–2.28 Å, 1 Fe at 2.05 Å
O ×1 at 0.2391 0.6282 0.2105; neighbours 1 P at 1.54 Å, 1 Li at 1.94 Å, 1 Fe at 2.03 Å
Volume 447.5 Å³ per formula unit, formation energy -2287 kcal/mol

Li3Fe4P8O28
Space group P1 (No. 1), 86 atoms in the conventional cell
Cell: a = 9.412 Å, b = 9.585 Å, c = 10.967 Å, α = 89.84 °, β = 79.65 °, γ = 89.78 °
Li: neighbours 4 to 5 O at 1.77–2.47 Å
Fe: neighbours 6 O at 1.85–2.28 Å
P: neighbours 4 O at 1.47–1.61 Å
O: neighbours 1 to 2 P at 1.47–1.61 Å, 0 to 2 Li at 1.77–2.47 Å, 0 to 2 Fe at 1.85–2.28 Å
Volume 486.6 Å³ per formula unit, formation energy -2236 kcal/mol

Li2FeP4O13
Space group P-1 (No. 2), 40 atoms in the conventional cell
Cell: a = 4.841 Å, b = 7.852 Å, c = 12.640 Å, α = 102.23 °, β = 93.57 °, γ = 98.02 °
Li ×2 at 0.8682 0.3300 0.9654; neighbours 4 O at 1.88–2.11 Å
Li ×2 at 0.5071 0.2652 0.5018; neighbours 3 O at 1.87–1.98 Å
Fe ×2 at 0.5406 0.0189 0.7448; neighbours 6 O at 1.81–2.11 Å
P ×2 at 0.0335 0.8719 0.8525; neighbours 4 O at 1.46–1.61 Å
P ×2 at 0.9484 0.8390 0.3657; neighbours 4 O at 1.47–1.59 Å
P ×2 at 0.6576 0.6184 0.6945; neighbours 4 O at 1.46–1.60 Å
P ×2 at 0.6460 0.5916 0.1694; neighbours 4 O at 1.47–1.58 Å
O ×2 at 0.8677 0.0147 0.8256; neighbours 1 P at 1.55 Å, 1 Fe at 1.84 Å
O ×2 at 0.7358 0.0983 0.6351; neighbours 1 P at 1.54 Å, 1 Fe at 1.89 Å
O ×2 at 0.9609 0.7069 0.7503; neighbours 2 P at 1.59–1.61 Å
O ×2 at 0.9795 0.8141 0.9531; neighbours 1 P at 1.46 Å, 1 Li at 1.88 Å
O ×2 at 0.6684 0.4587 0.6118; neighbours 1 P at 1.46 Å, 1 Li at 1.87 Å
O ×2 at 0.8797 0.6716 0.2669; neighbours 2 P at 1.58 Å
O ×2 at 0.6519 0.0610 0.1496; neighbours 1 P at 1.54 Å, 1 Fe at 1.84 Å
O ×2 at 0.8755 0.7924 0.4682; neighbours 1 P at 1.47 Å, 1 Li at 1.92 Å
O ×2 at 0.5575 0.2802 0.8337; neighbours 1 P at 1.51 Å, 1 Li at 2.11 Å, 1 Fe at 2.11 Å
O ×2 at 0.7875 0.5328 0.0713; neighbours 1 P at 1.47 Å, 2 Li at 1.95–1.99 Å
O ×2 at 0.5051 0.5787 0.7971; neighbours 2 P at 1.58 Å
O ×2 at 0.7844 0.9793 0.3340; neighbours 1 P at 1.55 Å, 1 Fe at 1.81 Å
O ×2 at 0.5248 0.7622 0.6582; neighbours 1 P at 1.51 Å, 1 Li at 1.98 Å, 1 Fe at 2.07 Å
Volume 231.4 Å³ per formula unit, formation energy -1056 kcal/mol

Li3FeP2O8
Space group P-1 (No. 2), 28 atoms in the conventional cell
Cell: a = 5.171 Å, b = 6.933 Å, c = 8.138 Å, α = 96.43 °, β = 90.44 °, γ = 91.71 °
Li ×2 at 0.6940 0.6199 0.9427; neighbours 4 O at 1.96–2.09 Å
Li ×2 at 0.1232 0.4799 0.7462; neighbours 4 O at 1.88–2.01 Å
Li ×2 at 0.6480 0.3163 0.6117; neighbours 4 O at 1.88–2.15 Å
Fe ×2 at 0.2455 0.0513 0.7510; neighbours 6 O at 1.90–2.18 Å
P ×2 at 0.7611 0.2226 0.9535; neighbours 4 O at 1.51–1.54 Å
P ×2 at 0.7331 0.7723 0.6062; neighbours 4 O at 1.52–1.55 Å
O ×2 at 0.7517 0.0385 0.0363; neighbours 1 P at 1.51 Å, 1 Fe at 1.90 Å
O ×2 at 0.3157 0.6050 0.9268; neighbours 1 P at 1.52 Å, 3 Li at 1.88–1.98 Å
O ×2 at 0.7814 0.5891 0.6915; neighbours 1 P at 1.54 Å, 3 Li at 2.01–2.09 Å
O ×2 at 0.2366 0.2749 0.5831; neighbours 1 P at 1.55 Å, 2 Li at 1.94–2.15 Å, 1 Fe at 2.18 Å
O ×2 at 0.5667 0.2063 0.8073; neighbours 1 P at 1.54 Å, 1 Li at 1.88 Å, 1 Fe at 1.97 Å
O ×2 at 0.0308 0.2673 0.8844; neighbours 1 P at 1.54 Å, 2 Li at 2.00–2.07 Å, 1 Fe at 2.10 Å
O ×2 at 0.4473 0.8336 0.6263; neighbours 1 P at 1.55 Å, 1 Fe at 2.04 Å, 1 Li at 2.14 Å
O ×2 at 0.9217 0.9362 0.6684; neighbours 1 P at 1.52 Å, 1 Fe at 1.92 Å
Volume 144.9 Å³ per formula unit, formation energy -793 kcal/mol